Relaxed crystal structure (computed, machine-learned potential, ±0.7 kcal/mol per atom)

### Nd5As4Cl3O12
Space group P2/c (No. 13), 48 atoms in the conventional cell
Cell: a = 10.159 Å, b = 5.399 Å, c = 16.735 Å, β = 124.01 °
Nd ×4 at 0.0029 0.7636 0.0849; neighbours 9 O at 2.26–3.32 Å
Nd ×4 at 0.6572 0.7443 0.4657; neighbours 4 O at 2.28–2.59 Å, 4 Cl at 3.02–3.09 Å
Nd ×2 at 0.0000 0.7117 0.7500; neighbours 8 O at 2.34–2.50 Å
As ×4 at 0.2722 0.2621 0.8619; neighbours 3 O at 1.73–1.80 Å
As ×4 at 0.7409 0.7620 0.8493; neighbours 3 O at 1.76–1.84 Å
Cl ×4 at 0.5055 0.7541 0.5824; neighbours 3 Nd at 3.02–3.09 Å
Cl ×2 at 0.5000 0.7463 0.2500; neighbours 2 Nd at 3.02 Å
O ×4 at 0.1750 0.4876 0.0645; neighbours 1 As at 1.80 Å, 3 Nd at 2.46–2.51 Å
O ×4 at 0.1873 0.9992 0.5564; neighbours 1 As at 1.84 Å, 3 Nd at 2.28–2.52 Å
O ×4 at 0.8613 0.6552 0.2577; neighbours 1 As at 1.73 Å, 2 Nd at 2.26–2.48 Å
O ×4 at 0.9075 0.1780 0.3456; neighbours 1 As at 1.76 Å, 3 Nd at 2.34–3.32 Å
O ×4 at 0.8188 0.0088 0.6205; neighbours 1 As at 1.77 Å, 3 Nd at 2.49–2.59 Å
O ×4 at 0.8074 0.5130 0.0967; neighbours 1 As at 1.80 Å, 3 Nd at 2.31–2.50 Å
Volume 380.4 Å³ per formula unit, formation energy -1540 kcal/mol

---

Relaxed crystal structure (±3 kJ/mol per atom)

Pb10As3P3Cl2O24
Space group P-6 (No. 174), 42 atoms in the conventional cell
Cell: a = 10.087 Å, c = 7.285 Å
As ×3 at 0.0748 0.7114 0.5000; neighbours 4 O at 1.68–1.70 Å
P ×3 at 0.2536 0.9509 0.0000; neighbours 4 O at 1.53–1.56 Å
Pb ×2 at 0.3333 0.6667 0.2397; neighbours 9 O at 2.55–2.89 Å
Pb ×2 at 0.0000 0.0000 0.7492; neighbours 9 O at 2.52–2.86 Å
Pb ×3 at 0.4104 0.3168 0.0000; neighbours 5 O at 2.35–2.61 Å, 2 Cl at 3.10 Å
Pb ×3 at 0.9212 0.3416 0.5000; neighbours 6 O at 2.33–3.08 Å, 2 Cl at 3.11 Å
Cl ×2 at 0.6667 0.3333 0.2514; neighbours 6 Pb at 3.10 Å
O ×3 at 0.0749 0.8555 0.0000; neighbours 1 P at 1.56 Å, 3 Pb at 2.35–2.67 Å
O ×3 at 0.2693 0.8130 0.5000; neighbours 1 As at 1.70 Å, 3 Pb at 2.33–2.67 Å
O ×6 at 0.3016 0.0556 0.1706; neighbours 1 P at 1.54 Å, 3 Pb at 2.61–2.86 Å
O ×6 at 0.0237 0.5950 0.6842; neighbours 1 As at 1.69 Å, 3 Pb at 2.58–2.89 Å
O ×3 at 0.3202 0.8437 0.0000; neighbours 1 P at 1.53 Å, 2 Pb at 2.55 Å
O ×3 at 0.9995 0.8267 0.5000; neighbours 1 As at 1.68 Å, 3 Pb at 2.52–3.08 Å
Volume 642.0 Å³ per formula unit, formation energy -7062 kJ/mol
Same arrangement of atoms: Ca10Si3S3Cl2O24